Crystal structures (computed, machine-learned potential, ±5 kJ/mol per atom)

NiTl
Space group P6_3/mmc (No. 194), 4 atoms in the conventional cell
Cell: a = 4.041 Å, c = 5.075 Å
Tl ×2 at 0.6667 0.3333 0.2500; neighbours 6 Ni at 2.66 Å, 6 Tl at 3.45 Å
Ni ×2 at 0.0000 0.0000 0.0000; neighbours 2 Ni at 2.54 Å, 6 Tl at 2.66 Å
Volume 35.9 Å³ per formula unit, formation energy 29 kJ/mol

TmNi2
Space group Fd-3m (No. 227), 24 atoms in the conventional cell, origin choice 2
Cell: a = 7.085 Å
Tm ×8 at 0.8750 0.3750 0.8750; neighbours 12 Ni at 2.94 Å, 4 Tm at 3.07 Å
Ni ×16 at 0.0000 0.5000 0.5000; neighbours 6 Ni at 2.50 Å, 6 Tm at 2.94 Å
Volume 44.5 Å³ per formula unit, formation energy -137 kJ/mol

TmNi5
Space group P6/mmm (No. 191), 6 atoms in the conventional cell
Cell: a = 4.827 Å, c = 3.935 Å
Tm ×1 at 0.0000 0.0000 0.0000; neighbours 18 Ni at 2.79–3.11 Å, 2 Tm at 3.94 Å
Ni ×2 at 0.3333 0.6667 0.0000; neighbours 9 Ni at 2.41–2.79 Å, 3 Tm at 2.79 Å
Ni ×3 at 0.5000 0.0000 0.5000; neighbours 8 Ni at 2.41 Å, 4 Tm at 3.11 Å
Volume 79.4 Å³ per formula unit, formation energy -179 kJ/mol

Tm2Ni17
Space group P6_3/mmc (No. 194), 38 atoms in the conventional cell
Cell: a = 8.213 Å, c = 7.969 Å
Tm ×2 at 0.0000 0.0000 0.7500; neighbours 18 Ni at 2.88–3.20 Å, 5 Tm at 3.98–4.74 Å
Tm ×2 at 0.6667 0.3333 0.2500; neighbours 20 Ni at 2.80–3.10 Å, 3 Tm at 4.74 Å
Ni ×4 at 0.6667 0.3333 0.6019; neighbours 13 Ni at 2.36–2.69 Å, 1 Tm at 2.80 Å
Ni ×6 at 0.0000 0.5000 0.5000; neighbours 10 Ni at 2.37–2.51 Å, 2 Tm at 3.10 Å
Ni ×12 at 0.9578 0.6301 0.7500; neighbours 10 Ni at 2.34–2.69 Å, 2 Tm at 2.88–2.95 Å
Ni ×12 at 0.3309 0.1655 0.4779; neighbours 9 Ni at 2.38–2.58 Å, 3 Tm at 2.97–3.20 Å
Volume 232.7 Å³ per formula unit, formation energy -342 kJ/mol

Tm3Ni
Space group Pnma (No. 62), 16 atoms in the conventional cell
Cell: a = 6.791 Å, b = 9.329 Å, c = 6.166 Å
Tm ×4 at 0.0329 0.2500 0.1380; neighbours 3 Ni at 2.70–3.74 Å, 12 Tm at 3.46–3.88 Å
Tm ×8 at 0.1797 0.0641 0.6768; neighbours 3 Ni at 2.73–3.29 Å, 11 Tm at 3.44–3.88 Å
Ni ×4 at 0.3901 0.2500 0.9475; neighbours 9 Tm at 2.70–3.74 Å
Volume 97.7 Å³ per formula unit, formation energy -96 kJ/mol

V3Ni
Space group Pm-3n (No. 223), 8 atoms in the conventional cell
Cell: a = 4.675 Å
V ×6 at 0.0000 0.7500 0.5000; neighbours 10 V at 2.34–2.86 Å, 4 Ni at 2.61 Å
Ni ×2 at 0.0000 0.0000 0.0000; neighbours 12 V at 2.61 Å
Volume 51.1 Å³ per formula unit, formation energy -52 kJ/mol

VNi2
Space group Immm (No. 71), 6 atoms in the conventional cell
Cell: a = 2.531 Å, b = 3.554 Å, c = 7.570 Å
V ×2 at 0.5000 0.0000 0.5000; neighbours 10 Ni at 2.51–2.53 Å, 4 V at 2.53–3.55 Å
Ni ×4 at 0.5000 0.0000 0.1683; neighbours 7 Ni at 2.51–2.55 Å, 5 V at 2.51–2.53 Å
Volume 34.0 Å³ per formula unit, formation energy -64 kJ/mol

V3Ni2
Space group P2/m (No. 10), 30 atoms in the conventional cell
Cell: a = 8.902 Å, b = 4.595 Å, c = 8.983 Å, β = 90.32 °
V ×4 at 0.3167 0.2470 0.8201; neighbours 8 V at 2.27–2.92 Å, 6 Ni at 2.55–2.79 Å
V ×4 at 0.8219 0.7477 0.6829; neighbours 8 V at 2.28–2.93 Å, 6 Ni at 2.56–2.77 Å
V ×2 at 0.1067 0.5000 0.6052; neighbours 7 Ni at 2.46–2.70 Å, 8 V at 2.46–2.92 Å
V ×2 at 0.6089 0.0000 0.8942; neighbours 9 V at 2.47–2.93 Å, 6 Ni at 2.67–2.69 Å
V ×2 at 0.5360 0.0000 0.6270; neighbours 10 V at 2.37–2.85 Å, 4 Ni at 2.52 Å
V ×2 at 0.6267 0.5000 0.4641; neighbours 10 V at 2.35–2.85 Å, 4 Ni at 2.53–2.56 Å
V ×2 at 0.8772 0.0000 0.9657; neighbours 6 V at 2.27–2.83 Å, 8 Ni at 2.53–2.84 Å
Ni ×1 at 0.5000 0.5000 0.0000; neighbours 4 Ni at 2.39 Å, 8 V at 2.57–2.67 Å
Ni ×1 at 0.0000 0.0000 0.5000; neighbours 4 Ni at 2.37–2.39 Å, 8 V at 2.57–2.66 Å
Ni ×2 at 0.7612 0.5000 0.9350; neighbours 4 Ni at 2.40–2.52 Å, 8 V at 2.53–2.69 Å
Ni ×2 at 0.2585 0.0000 0.5654; neighbours 2 Ni at 2.37–2.43 Å, 10 V at 2.52–2.69 Å
Ni ×2 at 0.5676 0.5000 0.7428; neighbours 2 Ni at 2.39–2.43 Å, 10 V at 2.53–2.69 Å
Ni ×2 at 0.9324 0.0000 0.2424; neighbours 4 Ni at 2.39–2.52 Å, 8 V at 2.53–2.70 Å
Ni ×2 at 0.0358 0.5000 0.8690; neighbours 5 Ni at 2.44–2.52 Å, 9 V at 2.46–2.84 Å
Volume 61.2 Å³ per formula unit, formation energy -80 kJ/mol

---

Crystal structure (±1.2 kcal/mol per atom)

ZrVNi
Space group Amm2 (No. 38), 24 atoms in the conventional cell
Cell: a = 8.317 Å, b = 5.073 Å, c = 8.711 Å
Zr ×4; neighbours 7 Ni at 2.83–3.07 Å, 5 V at 2.95–3.01 Å, 4 Zr at 3.04–3.09 Å
Zr ×4; neighbours 5 Ni at 2.87–2.98 Å, 7 V at 2.98–3.02 Å, 4 Zr at 3.08–3.26 Å
V ×2; neighbours 6 Ni at 2.42–2.55 Å, 6 Zr at 2.97–3.02 Å
V ×4; neighbours 4 V at 2.43–2.61 Å, 2 Ni at 2.58 Å, 6 Zr at 2.98–3.02 Å
V ×2; neighbours 4 V at 2.43–2.61 Å, 2 Ni at 2.60 Å, 6 Zr at 2.95–3.02 Å
Ni ×4; neighbours 4 V at 2.42–2.60 Å, 2 Ni at 2.57 Å, 6 Zr at 2.90–3.00 Å
Ni ×4; neighbours 4 Ni at 2.49–2.59 Å, 2 V at 2.50–2.55 Å, 6 Zr at 2.83–3.07 Å
Volume 45.9 Å³ per formula unit, formation energy -17 kcal/mol